Crystal structures of Sr3V2N4 (calculated, machine-learned potential, ±1.4 kcal/mol)

1) C2/c, 138.1 Å³ per formula unit, relative energy 24.8 kcal/mol; a = 11.377 Å, b = 8.588 Å, c = 5.659 Å, β = 92.8 °
   Sr (0.618, 0.367, 0.045): 6 N at 2.65–2.96 Å
   Sr (0.500, 0.104, 0.750): 6 N at 2.59–2.72 Å
   V (0.295, 0.878, 0.582): 4 N at 1.90–2.02 Å, 1 V at 2.58 Å
   N (0.629, 0.320, 0.528): 2 V at 1.96–2.02 Å, 5 Sr at 2.69–2.96 Å
   N (0.329, 0.938, 0.901): 2 V at 1.90–1.93 Å, 4 Sr at 2.59–2.72 Å
2) Pnna, 142.2 Å³ per formula unit, relative energy 0.0 kcal/mol; a = 5.890 Å, b = 10.029 Å, c = 9.628 Å
   Sr (0.618, 0.658, 0.920): 6 N at 2.56–3.24 Å
   Sr (0.750, 0.000, 0.902): 6 N at 2.68–2.86 Å
   V (0.750, 0.000, 0.235): 4 N at 1.89 Å, 2 V at 2.58 Å
   V (0.651, 0.750, 0.250): 4 N at 1.96–2.02 Å, 2 V at 2.58 Å
   N (0.849, 0.853, 0.126): 2 V at 1.90–1.96 Å, 5 Sr at 2.56–3.24 Å
   N (0.511, 0.916, 0.333): 2 V at 1.89–2.02 Å, 4 Sr at 2.57–2.86 Å

Crystal structures of Sr3Yb (±0.6 kcal/mol)

1) P6_3/mmc, 206.6 Å³ per formula unit, relative energy 0.0 kcal/mol
   Sr: 8 Sr at 4.14–4.22 Å, 4 Yb at 4.17 Å
   Yb: 12 Sr at 4.17 Å
2) Fm-3m, 202.0 Å³ per formula unit, relative energy 0.9 kcal/mol
   Sr: 4 Yb at 4.03 Å, 10 Sr at 4.03–4.66 Å
   Sr: 8 Sr at 4.03 Å, 6 Yb at 4.66 Å
   Yb: 14 Sr at 4.03–4.66 Å

Crystal structures of Sr3Zr

A) Fm-3m, 162.9 Å³ per formula unit, energy above the lowest 0.0 kcal/mol; a = 8.670 Å
   Sr (0.250, 0.250, 0.250): 10 Sr at 3.75–4.34 Å, 4 Zr at 3.75 Å
   Sr (0.500, 0.500, 0.500): 8 Sr at 3.75 Å, 6 Zr at 4.34 Å
   Zr (0.000, 0.000, 0.000): 14 Sr at 3.75–4.34 Å

B) Pm-3m, 167.8 Å³ per formula unit, energy above the lowest 2.6 kcal/mol; a = 5.516 Å
   Sr (0.000, 0.500, 0.500): 8 Sr at 3.90 Å, 4 Zr at 3.90 Å
   Zr (0.000, 0.000, 0.000): 12 Sr at 3.90 Å

Crystal structures of Sr4Al6CrO16 (±17 kJ/mol)

A) Pna2_1, 416.6 Å³ per formula unit, energy above the lowest 0.0 kJ/mol; a = 9.456 Å, b = 13.295 Å, c = 13.255 Å
   Sr: 7 to 9 O at 2.51–3.06 Å
   Al: 4 O at 1.72–1.75 Å
   Cr: 4 O at 1.64–1.67 Å
   O: 0 to 2 Al at 1.72–1.75 Å, 2 Sr at 2.51–3.06 Å, 0 to 1 Cr at 1.64–1.67 Å
B) I-4m2, 417.8 Å³ per formula unit, energy above the lowest 17.0 kJ/mol; a = 9.367 Å, c = 9.522 Å
   Sr: 8 O at 2.59–2.88 Å
   Al: 4 O at 1.72 Å
   Cr: 4 O at 1.66 Å
   O: 0 to 2 Al at 1.72 Å, 2 Sr at 2.59–2.88 Å, 0 to 1 Cr at 1.66 Å

Crystal structures of Sr4Al6MoO16 (±7 meV/atom)

A) I4_1/acd, 415.1 Å³ per formula unit, energy above the lowest 0 meV/atom; a = 18.838 Å, c = 18.716 Å
B) I-4m2, 420.2 Å³ per formula unit, energy above the lowest 8 meV/atom; a = 9.376 Å, c = 9.560 Å
   Sr: 8 O at 2.59–2.82 Å
   Al: 4 O at 1.72–1.74 Å
   Mo: 4 O at 1.77 Å
   O: 0 to 2 Al at 1.72–1.74 Å, 2 Sr at 2.59–2.82 Å, 0 to 1 Mo at 1.77 Å

Crystal structures of Sr4Al6WO16

a) I4_1/acd, 415.1 Å³ per formula unit, relative energy 0 meV/atom
b) I-43m, 428.1 Å³ per formula unit, relative energy 18 meV/atom
   Sr: 7 O at 2.41–2.69 Å
   Al: 4 O at 1.74 Å
   W: 4 O at 1.77 Å
   O: 0 to 2 Al at 1.74 Å, 1 to 2 Sr at 2.41–2.69 Å, 0 to 1 W at 1.77 Å